Crystal structures (computed, ±0.03 eV per atom)

### Li3MnVP3O12
Space group P1 (No. 1), 80 atoms in the conventional cell
Cell: a = 8.263 Å, b = 8.326 Å, c = 14.974 Å, α = 76.43 °, β = 74.61 °, γ = 61.63 °
Li: neighbours 4 to 6 O at 1.92–2.46 Å
Mn: neighbours 6 O at 1.86–2.27 Å
V: neighbours 6 O at 1.92–2.09 Å
P: neighbours 4 O at 1.51–1.56 Å
O: neighbours 1 P at 1.51–1.56 Å, 0 to 1 V at 1.92–2.09 Å, 0 to 2 Li at 1.92–2.46 Å, 0 to 1 Mn at 1.86–2.27 Å
Volume 216.7 Å³ per formula unit, formation energy -50.95 eV per formula unit

### Li6MnV3P6O24
Space group P1 (No. 1), 40 atoms in the conventional cell
Cell: a = 8.229 Å, b = 8.348 Å, c = 8.584 Å, α = 118.99 °, β = 92.31 °, γ = 116.16 °
Li ×1 at 0.8189 0.0899 0.8680; neighbours 5 O at 2.00–2.37 Å
Li ×1 at 0.5103 0.0072 0.0258; neighbours 6 O at 2.02–2.45 Å
Li ×1 at 0.7782 0.5506 0.3730; neighbours 5 O at 1.94–2.35 Å
Li ×1 at 0.2379 0.4925 0.6394; neighbours 5 O at 1.99–2.35 Å
Li ×1 at 0.0275 0.0281 0.5381; neighbours 5 O at 2.08–2.36 Å
Li ×1 at 0.1610 0.8971 0.1285; neighbours 5 O at 2.01–2.38 Å
Mn ×1 at 0.6326 0.6985 0.8439; neighbours 6 O at 1.87–2.26 Å
V ×1 at 0.8542 0.2793 0.6448; neighbours 6 O at 1.90–2.03 Å
V ×1 at 0.1442 0.7162 0.3496; neighbours 6 O at 1.91–2.08 Å
V ×1 at 0.3636 0.2880 0.1473; neighbours 6 O at 1.90–2.07 Å
P ×1 at 0.2582 0.5241 0.9640; neighbours 4 O at 1.50–1.55 Å
P ×1 at 0.9550 0.2136 0.2522; neighbours 4 O at 1.52 Å
P ×1 at 0.5618 0.7848 0.5310; neighbours 4 O at 1.51–1.56 Å
P ×1 at 0.4339 0.2052 0.4617; neighbours 4 O at 1.51–1.56 Å
P ×1 at 0.0427 0.7921 0.7509; neighbours 4 O at 1.52–1.54 Å
P ×1 at 0.7437 0.4709 0.0282; neighbours 4 O at 1.51–1.55 Å
O ×1 at 0.8155 0.3383 0.8898; neighbours 1 P at 1.53 Å, 1 V at 1.99 Å, 1 Li at 2.00 Å
O ×1 at 0.8700 0.8074 0.7994; neighbours 1 P at 1.54 Å, 1 Mn at 1.90 Å, 1 Li at 2.37 Å
O ×1 at 0.6751 0.5659 0.9506; neighbours 1 P at 1.51 Å, 1 Mn at 1.87 Å
O ×1 at 0.9382 0.1907 0.4189; neighbours 1 P at 1.54 Å, 1 V at 1.99 Å, 2 Li at 2.35 Å
O ×1 at 0.4150 0.6811 0.9293; neighbours 1 P at 1.55 Å, 1 Mn at 1.93 Å, 2 Li at 2.14–2.16 Å
O ×1 at 0.7572 0.9769 0.5786; neighbours 1 P at 1.54 Å, 1 V at 2.03 Å, 2 Li at 2.13–2.15 Å
O ×1 at 0.5543 0.8117 0.7236; neighbours 1 P at 1.56 Å, 1 Mn at 1.95 Å, 2 Li at 2.05–2.45 Å
O ×1 at 0.9967 0.4363 0.3103; neighbours 1 P at 1.53 Å, 1 V at 1.94 Å, 1 Li at 2.35 Å
O ×1 at 0.2248 0.9696 0.9215; neighbours 1 P at 1.53 Å, 1 V at 2.07 Å, 2 Li at 2.15–2.31 Å
O ×1 at 0.6083 0.2160 0.5411; neighbours 1 P at 1.51 Å, 1 V at 1.90 Å
O ×1 at 0.8986 0.6597 0.2220; neighbours 1 P at 1.55 Å, 1 Li at 1.99 Å, 1 V at 2.00 Å
O ×1 at 0.4281 0.4041 0.5907; neighbours 1 P at 1.51 Å, 1 Li at 1.99 Å, 1 Mn at 2.12 Å
O ×1 at 0.5566 0.5796 0.3907; neighbours 1 P at 1.52 Å, 1 Li at 1.94 Å, 1 V at 2.05 Å
O ×1 at 0.1052 0.3368 0.7675; neighbours 1 P at 1.55 Å, 1 V at 2.02 Å, 2 Li at 2.08–2.11 Å
O ×1 at 0.3919 0.7851 0.4593; neighbours 1 P at 1.51 Å, 1 V at 1.91 Å
O ×1 at 0.7723 0.0489 0.0831; neighbours 1 P at 1.52 Å, 2 Li at 2.02–2.06 Å, 1 Mn at 2.26 Å
O ×1 at 0.0171 0.5790 0.7017; neighbours 1 P at 1.52 Å, 1 V at 2.03 Å, 1 Li at 2.23 Å
O ×1 at 0.4360 0.1627 0.2641; neighbours 1 P at 1.56 Å, 1 V at 1.99 Å, 2 Li at 2.06–2.11 Å
O ×1 at 0.2415 0.0127 0.4215; neighbours 1 P at 1.54 Å, 1 V at 1.97 Å, 2 Li at 2.08–2.16 Å
O ×1 at 0.5914 0.3162 0.0666; neighbours 1 P at 1.54 Å, 1 V at 1.98 Å, 2 Li at 2.19–2.27 Å
O ×1 at 0.0505 0.8127 0.5822; neighbours 1 P at 1.54 Å, 1 V at 2.08 Å, 2 Li at 2.09–2.14 Å
O ×1 at 0.3216 0.4234 0.0379; neighbours 1 P at 1.50 Å, 1 V at 1.90 Å
O ×1 at 0.1235 0.1901 0.2030; neighbours 1 P at 1.53 Å, 1 V at 1.96 Å, 1 Li at 2.38 Å
O ×1 at 0.1871 0.6570 0.1004; neighbours 1 P at 1.52 Å, 1 Li at 2.01 Å, 1 V at 2.03 Å
Volume 438.1 Å³ per formula unit, formation energy -102.88 eV per formula unit

### Li3MnVP3O12
Space group P1 (No. 1), 80 atoms in the conventional cell
Cell: a = 8.303 Å, b = 8.768 Å, c = 14.505 Å, α = 104.86 °, β = 90.37 °, γ = 117.62 °
Li: neighbours 4 O at 1.90–2.22 Å
Mn: neighbours 6 O at 1.86–2.21 Å
V: neighbours 6 O at 1.78–2.09 Å
P: neighbours 4 O at 1.49–1.58 Å
O: neighbours 1 P at 1.49–1.58 Å, 0 to 2 Li at 1.90–2.22 Å, 0 to 1 Mn at 1.86–2.21 Å, 0 to 1 V at 1.78–2.09 Å
Volume 223.6 Å³ per formula unit, formation energy -51.22 eV per formula unit

### Li3MnVP3O12
Space group P1 (No. 1), 80 atoms in the conventional cell
Cell: a = 8.321 Å, b = 8.877 Å, c = 12.089 Å, α = 96.15 °, β = 90.17 °, γ = 90.12 °
Li: neighbours 3 to 4 O at 1.87–2.47 Å
Mn: neighbours 6 O at 1.88–2.19 Å
V: neighbours 6 O at 1.91–2.08 Å
P: neighbours 4 O at 1.50–1.56 Å
O: neighbours 1 P at 1.50–1.56 Å, 0 to 2 Li at 1.87–2.47 Å, 0 to 1 V at 1.91–2.08 Å, 0 to 1 Mn at 1.88–2.19 Å
Volume 221.9 Å³ per formula unit, formation energy -51.16 eV per formula unit

### Li3MnVP3O12
Space group Cc (No. 9), 80 atoms in the conventional cell
Cell: a = 14.183 Å, b = 8.800 Å, c = 8.474 Å, β = 124.45 °
Li ×4 at 0.8076 0.9376 0.8401; neighbours 5 O at 2.01–2.28 Å
Li ×4 at 0.7352 0.2429 0.9666; neighbours 5 O at 2.06–2.36 Å
Li ×4 at 0.2083 0.9776 0.6338; neighbours 4 O at 1.98–2.12 Å
Mn ×4 at 0.3907 0.7498 0.8542; neighbours 6 O at 1.88–2.16 Å
V ×4 at 0.6089 0.7578 0.6484; neighbours 6 O at 1.90–2.02 Å
P ×4 at 0.3482 0.0951 0.9711; neighbours 4 O at 1.51–1.55 Å
P ×4 at 0.4997 0.5507 0.2533; neighbours 4 O at 1.52–1.55 Å
P ×4 at 0.6510 0.0968 0.5345; neighbours 4 O at 1.51–1.56 Å
O ×4 at 0.6828 0.8647 0.8948; neighbours 1 P at 1.52 Å, 1 V at 1.97 Å, 1 Li at 2.16 Å
O ×4 at 0.9214 0.0284 0.7965; neighbours 1 P at 1.52 Å, 1 Li at 2.01 Å, 1 Mn at 2.11 Å
O ×4 at 0.5337 0.8443 0.9643; neighbours 1 P at 1.51 Å, 1 Mn at 1.88 Å
O ×4 at 0.5941 0.6416 0.4307; neighbours 1 P at 1.55 Å, 1 V at 2.01 Å, 2 Li at 2.11–2.12 Å
O ×4 at 0.3151 0.9287 0.9228; neighbours 1 P at 1.52 Å, 2 Li at 2.07–2.14 Å, 1 Mn at 2.16 Å
O ×4 at 0.6677 0.9242 0.5636; neighbours 1 P at 1.54 Å, 1 V at 2.01 Å, 2 Li at 2.04–2.16 Å
O ×4 at 0.7351 0.1669 0.7369; neighbours 1 P at 1.56 Å, 1 Mn at 1.98 Å, 2 Li at 2.06–2.21 Å
O ×4 at 0.4697 0.8653 0.5425; neighbours 1 P at 1.51 Å, 1 V at 1.90 Å
O ×4 at 0.3231 0.8620 0.6197; neighbours 1 P at 1.54 Å, 1 Mn at 1.92 Å, 1 Li at 1.98 Å
O ×4 at 0.2721 0.1840 0.7806; neighbours 1 P at 1.55 Å, 1 V at 2.02 Å, 2 Li at 2.10–2.28 Å
O ×4 at 0.4222 0.6591 0.0862; neighbours 1 P at 1.54 Å, 1 Mn at 1.93 Å, 1 Li at 2.36 Å
O ×4 at 0.0633 0.0617 0.7094; neighbours 1 P at 1.52 Å, 1 V at 2.01 Å
Volume 218.0 Å³ per formula unit, formation energy -50.55 eV per formula unit

### Li2MnVP4O14
Space group P1 (No. 1), 44 atoms in the conventional cell
Cell: a = 6.980 Å, b = 9.382 Å, c = 9.411 Å, α = 119.23 °, β = 99.68 °, γ = 99.58 °
Li ×1 at 0.3294 0.9807 0.8413; neighbours 4 O at 1.96–1.99 Å
Li ×1 at 0.6737 0.9087 0.2686; neighbours 4 O at 1.95–2.04 Å
Li ×1 at 0.6746 0.4067 0.7694; neighbours 4 O at 1.95–2.01 Å
Li ×1 at 0.3235 0.4819 0.3432; neighbours 4 O at 1.95–2.06 Å
Mn ×1 at 0.7283 0.6068 0.6049; neighbours 6 O at 1.88–2.14 Å
Mn ×1 at 0.2703 0.1422 0.6421; neighbours 6 O at 1.88–2.13 Å
V ×1 at 0.2732 0.6442 0.1420; neighbours 6 O at 1.94–2.05 Å
V ×1 at 0.7273 0.1085 0.1077; neighbours 6 O at 1.94–2.05 Å
P ×1 at 0.4780 0.7054 0.8853; neighbours 4 O at 1.52–1.59 Å
P ×1 at 0.0904 0.9662 0.2484; neighbours 4 O at 1.51–1.61 Å
P ×1 at 0.0854 0.4559 0.7459; neighbours 4 O at 1.50–1.61 Å
P ×1 at 0.5181 0.8634 0.5403; neighbours 4 O at 1.50–1.60 Å
P ×1 at 0.4845 0.2130 0.3909; neighbours 4 O at 1.50–1.60 Å
P ×1 at 0.9137 0.5074 0.2891; neighbours 4 O at 1.51–1.61 Å
P ×1 at 0.9104 0.9985 0.7877; neighbours 4 O at 1.50–1.60 Å
P ×1 at 0.5199 0.3623 0.0411; neighbours 4 O at 1.51–1.59 Å
O ×1 at 0.5189 0.8859 0.9219; neighbours 1 P at 1.52 Å, 1 Li at 1.96 Å, 1 V at 2.03 Å
O ×1 at 0.3985 0.9742 0.6451; neighbours 1 P at 1.52 Å, 1 Mn at 1.95 Å, 1 Li at 1.96 Å
O ×1 at 0.0971 0.9785 0.4166; neighbours 1 P at 1.52 Å, 1 Mn at 1.91 Å
O ×1 at 0.0927 0.4749 0.9168; neighbours 1 P at 1.52 Å, 1 V at 1.94 Å
O ×1 at 0.2459 0.6183 0.7743; neighbours 2 P at 1.59 Å
O ×1 at 0.7530 0.9691 0.6240; neighbours 2 P at 1.60 Å
O ×1 at 0.8984 0.8266 0.7707; neighbours 1 P at 1.53 Å, 1 Mn at 1.88 Å
O ×1 at 0.6034 0.6036 0.7806; neighbours 1 P at 1.52 Å, 1 Li at 1.95 Å, 1 Mn at 2.01 Å
O ×1 at 0.4914 0.7030 0.5438; neighbours 1 P at 1.50 Å, 1 Li at 1.97 Å, 1 Mn at 2.14 Å
O ×1 at 0.4744 0.3276 0.8617; neighbours 1 P at 1.52 Å, 1 Li at 1.99 Å, 1 Mn at 2.00 Å
O ×1 at 0.4789 0.8302 0.3615; neighbours 1 P at 1.52 Å, 1 Li at 1.96 Å, 1 V at 2.01 Å
O ×1 at 0.1501 0.8127 0.1305; neighbours 1 P at 1.51 Å, 1 V at 1.96 Å
O ×1 at 0.1439 0.2997 0.6297; neighbours 1 P at 1.51 Å, 1 Mn at 1.88 Å
O ×1 at 0.1159 0.0766 0.7874; neighbours 1 P at 1.50 Å, 1 Li at 1.98 Å, 1 Mn at 2.12 Å
O ×1 at 0.1138 0.5886 0.2816; neighbours 1 P at 1.51 Å, 1 V at 2.05 Å, 1 Li at 2.06 Å
O ×1 at 0.8835 0.4587 0.6647; neighbours 1 P at 1.50 Å, 1 Li at 2.01 Å, 1 Mn at 2.12 Å
O ×1 at 0.8873 0.9720 0.1696; neighbours 1 P at 1.51 Å, 1 Li at 2.04 Å, 1 V at 2.05 Å
O ×1 at 0.8485 0.1151 0.9398; neighbours 1 P at 1.51 Å, 1 V at 1.94 Å
O ×1 at 0.8567 0.6238 0.4453; neighbours 1 P at 1.51 Å, 1 Mn at 1.93 Å
O ×1 at 0.5284 0.3924 0.4225; neighbours 1 P at 1.52 Å, 1 Mn at 1.96 Å, 1 Li at 1.99 Å
O ×1 at 0.5063 0.2098 0.5505; neighbours 1 P at 1.50 Å, 1 Li at 1.95 Å, 1 Mn at 2.13 Å
O ×1 at 0.4950 0.7023 0.0463; neighbours 1 P at 1.52 Å, 1 Li at 2.01 Å, 1 V at 2.04 Å
O ×1 at 0.3955 0.4664 0.1454; neighbours 1 P at 1.52 Å, 1 Li at 1.95 Å, 1 V at 2.01 Å
O ×1 at 0.2504 0.1319 0.2829; neighbours 2 P at 1.60 Å
O ×1 at 0.7511 0.4757 0.1261; neighbours 2 P at 1.59–1.61 Å
O ×1 at 0.9110 0.3374 0.2721; neighbours 1 P at 1.52 Å, 1 V at 1.95 Å
O ×1 at 0.6022 0.1057 0.2809; neighbours 1 P at 1.52 Å, 1 Li at 1.95 Å, 1 V at 1.98 Å
O ×1 at 0.5071 0.2019 0.0450; neighbours 1 P at 1.51 Å, 1 Li at 1.99 Å, 1 V at 2.03 Å
Volume 253.8 Å³ per formula unit, formation energy -56.04 eV per formula unit


Crystal structures (±0.7 kcal/mol per atom)

### Li3MnVP3O12
Space group P1 (No. 1), 80 atoms in the conventional cell
Cell: a = 8.234 Å, b = 8.607 Å, c = 12.406 Å, α = 91.48 °, β = 91.56 °, γ = 91.96 °
Li: neighbours 4 to 6 O at 1.91–2.47 Å
Mn: neighbours 6 O at 1.84–2.34 Å
V: neighbours 6 O at 1.89–2.10 Å
P: neighbours 4 O at 1.50–1.56 Å
O: neighbours 1 P at 1.50–1.56 Å, 0 to 1 V at 1.89–2.10 Å, 0 to 1 Mn at 1.84–2.34 Å, 0 to 2 Li at 1.91–2.47 Å
Volume 219.5 Å³ per formula unit, formation energy -1168 kcal/mol

### Li2MnVP4O14
Space group P2_1 (No. 4), 44 atoms in the conventional cell
Cell: a = 4.751 Å, b = 8.111 Å, c = 13.189 Å, β = 90.67 °
Li ×2 at 0.0858 0.3555 0.4137; neighbours 4 O at 1.96–1.99 Å
Li ×2 at 0.5909 0.3663 0.9130; neighbours 4 O at 1.95–2.06 Å
Mn ×2 at 0.0945 0.9936 0.3856; neighbours 6 O at 1.90–2.15 Å
V ×2 at 0.6052 0.0040 0.8866; neighbours 6 O at 1.94–2.05 Å
P ×2 at 0.1083 0.1848 0.0118; neighbours 4 O at 1.51–1.59 Å
P ×2 at 0.0894 0.7900 0.7928; neighbours 4 O at 1.50–1.61 Å
P ×2 at 0.6032 0.1715 0.5073; neighbours 4 O at 1.50–1.60 Å
P ×2 at 0.5811 0.7820 0.2956; neighbours 4 O at 1.51–1.60 Å
O ×2 at 0.2509 0.8346 0.5034; neighbours 1 P at 1.50 Å, 1 Li at 1.96 Å, 1 Mn at 2.15 Å
O ×2 at 0.2051 0.5250 0.5132; neighbours 1 P at 1.52 Å, 1 Li at 1.98 Å, 1 Mn at 1.98 Å
O ×2 at 0.1625 0.6833 0.0503; neighbours 1 P at 1.52 Å, 1 Li at 1.95 Å, 1 V at 2.00 Å
O ×2 at 0.0931 0.4442 0.2040; neighbours 1 P at 1.52 Å, 1 V at 1.94 Å
O ×2 at 0.1154 0.3217 0.6781; neighbours 1 P at 1.51 Å, 1 Mn at 1.90 Å
O ×2 at 0.0312 0.1578 0.1274; neighbours 2 P at 1.59–1.61 Å
O ×2 at 0.0669 0.7050 0.6922; neighbours 1 P at 1.50 Å, 1 Li at 1.99 Å, 1 Mn at 2.14 Å
O ×2 at 0.7445 0.8494 0.9975; neighbours 1 P at 1.51 Å, 1 Li at 2.00 Å, 1 V at 2.03 Å
O ×2 at 0.6981 0.5408 0.0102; neighbours 1 P at 1.52 Å, 1 Li at 1.97 Å, 1 V at 2.02 Å
O ×2 at 0.6730 0.6668 0.5521; neighbours 1 P at 1.52 Å, 1 Li at 1.96 Å, 1 Mn at 1.96 Å
O ×2 at 0.6124 0.3260 0.1738; neighbours 1 P at 1.51 Å, 1 V at 1.94 Å
O ×2 at 0.6025 0.4354 0.7002; neighbours 1 P at 1.52 Å, 1 Mn at 1.90 Å
O ×2 at 0.5533 0.6997 0.1936; neighbours 1 P at 1.51 Å, 1 V at 2.05 Å, 1 Li at 2.06 Å
O ×2 at 0.5271 0.1483 0.6245; neighbours 2 P at 1.60 Å
Volume 254.1 Å³ per formula unit, formation energy -1292 kcal/mol

### Li12MnV7P12O48
Space group P1 (No. 1), 80 atoms in the conventional cell
Cell: a = 8.547 Å, b = 8.571 Å, c = 11.964 Å, α = 89.76 °, β = 89.21 °, γ = 89.32 °
Li: neighbours 4 O at 1.89–2.14 Å
Mn: neighbours 6 O at 1.88–2.18 Å
V: neighbours 6 O at 1.89–2.13 Å
P: neighbours 4 O at 1.49–1.55 Å
O: neighbours 1 P at 1.49–1.55 Å, 0 to 2 Li at 1.89–2.14 Å, 0 to 1 V at 1.89–2.13 Å, 0 to 1 Mn at 1.88–2.18 Å
Volume 876.4 Å³ per formula unit, formation energy -4837 kcal/mol